Crystal structures (calculated, machine-learned potential, ±0.05 eV per atom)

ZrRh2Cu
Space group Fm-3m (No. 225), 16 atoms in the conventional cell
Cell: a = 6.192 Å
Zr ×4 at 0.5000 0.5000 0.0000; neighbours 8 Rh at 2.68 Å, 6 Cu at 3.10 Å
Cu ×4 at 0.5000 0.0000 0.0000; neighbours 8 Rh at 2.68 Å, 6 Zr at 3.10 Å
Rh ×8 at 0.2500 0.2500 0.7500; neighbours 4 Zr at 2.68 Å, 4 Cu at 2.68 Å, 6 Rh at 3.10 Å
Volume 59.3 Å³ per formula unit, formation energy −2.25 eV per formula unit

---

Sc2RuCu
Space group Fm-3m (No. 225), 16 atoms in the conventional cell
Cell: a = 6.418 Å
Sc ×8 at 0.7500 0.2500 0.2500; neighbours 4 Ru at 2.78 Å, 4 Cu at 2.78 Å, 6 Sc at 3.21 Å
Cu ×4 at 0.0000 0.5000 0.5000; neighbours 8 Sc at 2.78 Å, 6 Ru at 3.21 Å
Ru ×4 at 0.0000 0.0000 0.5000; neighbours 8 Sc at 2.78 Å, 6 Cu at 3.21 Å
Volume 66.1 Å³ per formula unit, formation energy −1.75 eV per formula unit

---

Sm2RuCu
Space group Fm-3m (No. 225), 16 atoms in the conventional cell
Cell: a = 6.914 Å
Sm ×8 at 0.2500 0.2500 0.7500; neighbours 4 Ru at 2.99 Å, 4 Cu at 2.99 Å, 18 Sm at 3.46–4.89 Å
Cu ×4 at 0.0000 0.0000 0.0000; neighbours 8 Sm at 2.99 Å, 6 Ru at 3.46 Å
Ru ×4 at 0.5000 0.5000 0.5000; neighbours 8 Sm at 2.99 Å, 6 Cu at 3.46 Å
Volume 82.6 Å³ per formula unit, formation energy −0.97 eV per formula unit

---

Cu11S20
Space group P1 (No. 1), 31 atoms in the conventional cell
Cell: a = 3.589 Å, b = 3.747 Å, c = 47.235 Å, α = 88.35 °, β = 88.61 °, γ = 61.46 °
Cu ×1 at 0.8509 0.4821 0.8865; neighbours 4 S at 2.22–2.36 Å
Cu ×1 at 0.3878 0.9069 0.5635; neighbours 5 S at 2.34–2.50 Å
Cu ×1 at 0.1424 0.4591 0.4699; neighbours 6 S at 2.31–2.74 Å
Cu ×1 at 0.5217 0.7475 0.4006; neighbours 4 S at 2.22–2.25 Å
Cu ×1 at 0.8565 0.1309 0.3381; neighbours 4 S at 2.24 Å
Cu ×1 at 0.1884 0.5208 0.2760; neighbours 4 S at 2.24 Å
Cu ×1 at 0.5213 0.9095 0.2136; neighbours 4 S at 2.24 Å
Cu ×1 at 0.8544 0.2941 0.1514; neighbours 4 S at 2.24 Å
Cu ×1 at 0.1887 0.6725 0.0891; neighbours 4 S at 2.24 Å
Cu ×1 at 0.5212 0.0557 0.0266; neighbours 4 S at 2.24–2.26 Å
Cu ×1 at 0.8564 0.4270 0.9649; neighbours 4 S at 2.22–2.28 Å
S ×1 at 0.1839 0.7828 0.9481; neighbours 1 S at 2.07 Å, 3 Cu at 2.28 Å
S ×1 at 0.1830 0.8081 0.9042; neighbours 1 S at 2.07 Å, 3 Cu at 2.26–2.36 Å
S ×1 at 0.0030 0.2020 0.8440; neighbours 1 S at 2.00 Å, 1 Cu at 2.22 Å
S ×1 at 0.8333 0.5712 0.8099; neighbours 2 S at 1.94–2.00 Å
S ×1 at 0.6054 0.0632 0.7230; neighbours 1 S at 1.94 Å
S ×1 at 0.0043 0.2583 0.7757; neighbours 1 S at 1.94 Å
S ×1 at 0.1517 0.8365 0.6607; neighbours 2 S at 2.08–2.21 Å
S ×1 at 0.8695 0.6357 0.6955; neighbours 2 S at 1.94–2.21 Å
S ×1 at 0.7381 0.0732 0.6270; neighbours 2 S at 2.05–2.08 Å
S ×1 at 0.7337 0.2353 0.5399; neighbours 1 S at 2.02 Å, 3 Cu at 2.36–2.50 Å
S ×1 at 0.9820 0.7040 0.5926; neighbours 1 S at 2.05 Å, 2 Cu at 2.34 Å
S ×1 at 0.7711 0.1857 0.4972; neighbours 1 S at 2.02 Å, 3 Cu at 2.37–2.74 Å
S ×1 at 0.1840 0.4863 0.3235; neighbours 4 Cu at 2.24 Å
S ×1 at 0.4936 0.7703 0.4475; neighbours 4 Cu at 2.22–2.52 Å
S ×1 at 0.8491 0.1036 0.3856; neighbours 4 Cu at 2.24 Å
S ×1 at 0.5161 0.8759 0.2611; neighbours 4 Cu at 2.24 Å
S ×1 at 0.8491 0.2645 0.1988; neighbours 4 Cu at 2.24 Å
S ×1 at 0.1822 0.6489 0.1365; neighbours 4 Cu at 2.24 Å
S ×1 at 0.5161 0.0280 0.0745; neighbours 4 Cu at 2.24–2.26 Å
S ×1 at 0.8488 0.4106 0.0119; neighbours 4 Cu at 2.22–2.25 Å
Volume 557.8 Å³ per formula unit, formation energy −2.07 eV per formula unit

---

Cu11S16
Space group P1 (No. 1), 27 atoms in the conventional cell
Cell: a = 3.802 Å, b = 5.461 Å, c = 24.037 Å, α = 93.59 °, β = 90.43 °, γ = 108.17 °
Cu ×1 at 0.9560 0.8524 0.9342; neighbours 4 S at 2.22–2.81 Å
Cu ×1 at 0.0280 0.2895 0.7442; neighbours 4 S at 2.24–2.59 Å
Cu ×1 at 0.6524 0.8475 0.7989; neighbours 4 S at 2.24–2.43 Å
Cu ×1 at 0.1700 0.7694 0.6597; neighbours 4 S at 2.29–2.36 Å
Cu ×1 at 0.4441 0.2634 0.5559; neighbours 4 S at 2.22–2.92 Å
Cu ×1 at 0.8705 0.8375 0.3452; neighbours 4 S at 2.24–2.40 Å
Cu ×1 at 0.9234 0.2761 0.4295; neighbours 4 S at 2.26–2.39 Å
Cu ×1 at 0.6486 0.3820 0.2364; neighbours 5 S at 2.27–2.85 Å
Cu ×1 at 0.4811 0.8021 0.1213; neighbours 4 S at 2.30–2.41 Å
Cu ×1 at 0.1190 0.0693 0.1756; neighbours 4 S at 2.30–2.68 Å
Cu ×1 at 0.6884 0.2841 0.0450; neighbours 4 S at 2.30–2.39 Å
S ×1 at 0.0868 0.0543 0.0188; neighbours 1 S at 2.13 Å, 3 Cu at 2.23–2.32 Å
S ×1 at 0.4064 0.7355 0.8903; neighbours 1 S at 2.09 Å, 3 Cu at 2.22–2.43 Å
S ×1 at 0.1071 0.3442 0.8930; neighbours 2 S at 2.04–2.09 Å, 1 Cu at 2.81 Å
S ×1 at 0.1002 0.7381 0.7539; neighbours 4 Cu at 2.24–2.37 Å
S ×1 at 0.7484 0.2718 0.8261; neighbours 1 S at 2.04 Å, 2 Cu at 2.24–2.28 Å
S ×1 at 0.5647 0.5355 0.6316; neighbours 1 S at 2.14 Å, 3 Cu at 2.23–2.33 Å
S ×1 at 0.4362 0.2155 0.6830; neighbours 1 S at 2.14 Å, 3 Cu at 2.26–2.59 Å
S ×1 at 0.8827 0.1280 0.5157; neighbours 1 S at 2.09 Å, 3 Cu at 2.22–2.26 Å
S ×1 at 0.7734 0.7307 0.4978; neighbours 2 S at 2.02–2.09 Å, 1 Cu at 2.92 Å
S ×1 at 0.3657 0.1851 0.3744; neighbours 1 S at 2.07 Å, 3 Cu at 2.29–2.39 Å
S ×1 at 0.0698 0.7099 0.4294; neighbours 1 S at 2.02 Å, 2 Cu at 2.26–2.37 Å
S ×1 at 0.7840 0.9999 0.2575; neighbours 1 S at 2.09 Å, 3 Cu at 2.34–2.40 Å
S ×1 at 0.4185 0.4716 0.3196; neighbours 1 S at 2.07 Å, 2 Cu at 2.24–2.27 Å
S ×1 at 0.7030 0.2616 0.1439; neighbours 5 Cu at 2.30–2.41 Å
S ×1 at 0.3742 0.7028 0.2132; neighbours 1 S at 2.09 Å, 4 Cu at 2.32–2.85 Å
S ×1 at 0.9400 0.7271 0.0679; neighbours 1 S at 2.13 Å, 3 Cu at 2.30–2.34 Å
Volume 473.1 Å³ per formula unit, formation energy −2.71 eV per formula unit

---

CuS2
Space group Pa-3 (No. 205), 12 atoms in the conventional cell
Cell: a = 5.756 Å
Cu ×4 at 0.5000 0.0000 0.5000; neighbours 6 S at 2.44 Å
S ×8 at 0.8987 0.1013 0.6013; neighbours 1 S at 2.02 Å, 3 Cu at 2.44 Å
Volume 47.7 Å³ per formula unit, formation energy −0.59 eV per formula unit

---

Cu2S
Space group P1 (No. 1), 18 atoms in the conventional cell
Cell: a = 3.801 Å, b = 4.042 Å, c = 19.757 Å, α = 87.13 °, β = 87.69 °, γ = 62.03 °
Cu ×1 at 0.3256 0.5074 0.5703; neighbours 6 Cu at 2.38–2.47 Å, 1 S at 2.46 Å
Cu ×1 at 0.9472 0.8481 0.9810; neighbours 4 S at 2.26–2.67 Å
Cu ×1 at 0.6507 0.8753 0.5240; neighbours 4 Cu at 2.46 Å, 2 S at 2.58 Å
Cu ×1 at 0.3503 0.3926 0.7082; neighbours 3 S at 2.26–2.37 Å
Cu ×1 at 0.0407 0.2322 0.2459; neighbours 3 S at 2.28–2.36 Å
Cu ×1 at 0.3232 0.6197 0.3266; neighbours 4 S at 2.27–2.41 Å
Cu ×1 at 0.9984 0.1468 0.6056; neighbours 6 Cu at 2.38–2.47 Å, 1 S at 2.47 Å
Cu ×1 at 0.2016 0.7855 0.8412; neighbours 4 S at 2.31–2.43 Å
Cu ×1 at 0.9672 0.2650 0.4693; neighbours 3 S at 2.27–2.37 Å, 1 Cu at 2.47 Å
Cu ×1 at 0.7342 0.8922 0.1857; neighbours 4 S at 2.24–2.96 Å
Cu ×1 at 0.6702 0.7824 0.6514; neighbours 3 Cu at 2.46–2.47 Å, 2 S at 2.58–2.61 Å
Cu ×1 at 0.4756 0.2900 0.0739; neighbours 3 S at 2.22–2.27 Å
S ×1 at 0.2515 0.2177 0.9752; neighbours 1 S at 2.19 Å, 4 Cu at 2.25–2.35 Å
S ×1 at 0.6301 0.0041 0.3011; neighbours 6 Cu at 2.27–2.41 Å
S ×1 at 0.5013 0.1561 0.8718; neighbours 1 S at 2.19 Å, 4 Cu at 2.31–2.67 Å
S ×1 at 0.2820 0.6447 0.4473; neighbours 7 Cu at 2.27–2.58 Å
S ×1 at 0.0344 0.0115 0.7291; neighbours 7 Cu at 2.26–2.61 Å
S ×1 at 0.9230 0.3548 0.1329; neighbours 6 Cu at 2.22–2.96 Å
Volume 44.6 Å³ per formula unit, formation energy −0.49 eV per formula unit

---

CuS2
Space group Pnnm (No. 58), 6 atoms in the conventional cell
Cell: a = 4.689 Å, b = 5.818 Å, c = 3.556 Å
Cu ×2 at 0.0000 0.5000 0.5000; neighbours 6 S at 2.43 Å
S ×4 at 0.8286 0.8948 0.5000; neighbours 1 S at 2.02 Å, 3 Cu at 2.43 Å
Volume 48.5 Å³ per formula unit, formation energy −0.57 eV per formula unit

* * *

Crystal structures (±3 kJ/mol per atom)

Cu3NiF6
Space group P-1 (No. 2), 10 atoms in the conventional cell
Cell: a = 4.700 Å, b = 5.174 Å, c = 6.193 Å, α = 66.45 °, β = 82.57 °, γ = 79.39 °
Cu ×1 at 0.5000 0.5000 0.0000
Cu ×1 at 0.0000 0.0000 0.5000
Cu ×1 at 0.0000 0.5000 0.5000
Ni ×1 at 0.0000 0.0000 0.0000
F ×2 at 0.7670 0.3561 0.7759
F ×2 at 0.7476 0.7422 0.9906
F ×2 at 0.7621 0.0860 0.2602
Volume 135.4 Å³ per formula unit, formation energy -1590 kJ/mol

---

Cu3NiF6
Space group P-1 (No. 2), 10 atoms in the conventional cell
Cell: a = 4.423 Å, b = 5.926 Å, c = 6.177 Å, α = 114.39 °, β = 100.61 °, γ = 97.59 °
Cu ×1 at 0.5000 0.0000 0.5000
Cu ×1 at 0.0000 0.5000 0.5000
Cu ×1 at 0.0000 0.5000 0.0000
Ni ×1 at 0.0000 0.0000 0.0000
F ×2 at 0.2807 0.3456 0.1187
F ×2 at 0.2726 0.8320 0.1621
F ×2 at 0.1183 0.8457 0.6853
Volume 141.0 Å³ per formula unit, formation energy -1562 kJ/mol

---

Cu4OF6
Space group Cc (No. 9), 44 atoms in the conventional cell
Cell: a = 7.640 Å, b = 11.847 Å, c = 5.382 Å, β = 96.86 °
Cu ×4 at 0.2163 0.3600 0.4903
Cu ×4 at 0.0383 0.1415 0.4718
Cu ×4 at 0.0348 0.3431 0.0104
Cu ×4 at 0.8275 0.3911 0.4689
O ×4 at 0.9996 0.2989 0.3458
F ×4 at 0.2669 0.3869 0.1268
F ×4 at 0.1352 0.1993 0.7950
F ×4 at 0.9217 0.0883 0.1688
F ×4 at 0.0431 0.4385 0.7075
F ×4 at 0.8121 0.2999 0.8624
F ×4 at 0.7038 0.4851 0.0779
Volume 120.9 Å³ per formula unit, formation energy -1683 kJ/mol

* * *

Crystal structure (±0.7 kcal/mol per atom)

### CuO2F
Space group Pc (No. 7), 8 atoms in the conventional cell
Cell: a = 3.240 Å, b = 5.784 Å, c = 5.371 Å, β = 123.21 °
Cu ×2 at 0.3107 0.2972 0.3217; neighbours 3 O at 1.91–2.27 Å, 3 F at 1.92–2.29 Å
O ×2 at 0.0471 0.8827 0.0099; neighbours 1 O at 1.30 Å, 2 Cu at 1.94–2.27 Å
O ×2 at 0.0168 0.8939 0.4762; neighbours 1 O at 1.30 Å, 1 Cu at 1.91 Å
F ×2 at 0.5799 0.5123 0.6466; neighbours 3 Cu at 1.92–2.29 Å
Volume 42.1 Å³ per formula unit, formation energy -63 kcal/mol

* * *

Polymorphs of LiCu2F5 (±1.2 kcal/mol)

a) P2/m, 163.2 Å³ per formula unit, relative energy 16.2 kcal/mol; a = 10.781 Å, b = 11.192 Å, c = 10.817 Å, β = 90.4 °
   Li: 4 F at 1.85–1.98 Å
   Cu: 4 to 5 F at 1.83–2.27 Å
   F: 1 to 3 Cu at 1.83–2.27 Å, 0 to 2 Li at 1.85–1.98 Å

b) C2/c, 94.9 Å³ per formula unit, relative energy 13.6 kcal/mol; a = 6.389 Å, b = 9.855 Å, c = 6.725 Å, β = 116.3 °
   Li: 4 F at 1.98 Å
   Cu: 4 F at 1.87–1.90 Å
   F: 1 to 2 Cu at 1.87–1.90 Å, 0 to 1 Li at 1.98 Å

c) Pnma, 98.4 Å³ per formula unit, relative energy 16.5 kcal/mol; a = 12.983 Å, b = 9.790 Å, c = 3.097 Å
   Li: 5 F at 1.99–2.21 Å
   Cu: 5 F at 1.82–2.26 Å
   F: 1 to 3 Cu at 1.82–2.26 Å, 0 to 2 Li at 1.99–2.21 Å

d) Cmcm, 94.7 Å³ per formula unit, relative energy 0.0 kcal/mol; a = 3.785 Å, b = 10.243 Å, c = 9.771 Å
   Li: 6 F at 1.84–2.25 Å
   Cu: 5 F at 1.88–2.14 Å
   F: 1 to 2 Li at 1.84–2.25 Å, 2 Cu at 1.88–2.14 Å